## Relaxed crystal structures (computed, from a machine-learned potential, ±0.03 eV per atom)

### Cd2MnS3
Space group Cm (No. 8), 24 atoms in the conventional cell
Cell: a = 15.013 Å, b = 4.085 Å, c = 9.690 Å, β = 105.08 °
Mn ×2 at 0.0950 0.0000 0.5686; neighbours 4 S at 2.44 Å
Mn ×2 at 0.4309 0.0000 0.2396; neighbours 4 S at 2.44 Å
Cd ×2 at 0.1518 0.0000 0.1828; neighbours 4 S at 2.52 Å
Cd ×2 at 0.4877 0.0000 0.8469; neighbours 4 S at 2.51–2.53 Å
Cd ×2 at 0.3200 0.5000 0.5106; neighbours 4 S at 2.51–2.53 Å
Cd ×2 at 0.2627 0.5000 0.9034; neighbours 4 S at 2.52 Å
S ×2 at 0.2817 0.0000 0.0619; neighbours 1 Mn at 2.44 Å, 3 Cd at 2.52 Å
S ×2 at 0.1111 0.5000 0.7127; neighbours 2 Mn at 2.45 Å, 2 Cd at 2.53 Å
S ×2 at 0.4480 0.5000 0.3844; neighbours 3 Mn at 2.45 Å, 1 Cd at 2.53 Å
S ×2 at 0.3894 0.5000 0.7762; neighbours 4 Cd at 2.51 Å
S ×2 at 0.2195 0.0000 0.4490; neighbours 1 Mn at 2.44 Å, 3 Cd at 2.52 Å
S ×2 at 0.0522 0.5000 0.1139; neighbours 1 Mn at 2.44 Å, 3 Cd at 2.52 Å
Volume 143.4 Å³ per formula unit, formation energy -5.42 eV per formula unit

### CdMnS2
Space group R3m (No. 160), 12 atoms in the conventional cell
Cell: a = 4.050 Å, c = 19.800 Å
Mn ×3 at 0.6667 0.3333 0.8323; neighbours 4 S at 2.43–2.45 Å
Cd ×3 at 0.3333 0.6667 0.6677; neighbours 4 S at 2.51 Å
S ×3 at 0.3333 0.6667 0.7951; neighbours 3 Mn at 2.45 Å, 1 Cd at 2.52 Å
S ×3 at 0.6667 0.3333 0.9549; neighbours 1 Mn at 2.43 Å, 3 Cd at 2.51 Å
Volume 93.7 Å³ per formula unit, formation energy -3.81 eV per formula unit
Same arrangement of atoms: MnVN2, ZnFeS2, ZnMnSe2, CdFeS2

### Cd4MnS5
Space group Cm (No. 8), 40 atoms in the conventional cell
Cell: a = 25.121 Å, b = 4.102 Å, c = 9.730 Å, β = 104.82 °
Mn ×2 at 0.1304 0.0000 0.7225; neighbours 4 S at 2.44–2.45 Å
Mn ×2 at 0.3304 0.0000 0.3237; neighbours 4 S at 2.44 Å
Cd ×2 at 0.1642 0.0000 0.1559; neighbours 4 S at 2.51 Å
Cd ×2 at 0.3628 0.0000 0.7539; neighbours 4 S at 2.51 Å
Cd ×2 at 0.0632 0.5000 0.3589; neighbours 4 S at 2.51 Å
Cd ×2 at 0.2617 0.5000 0.9558; neighbours 4 S at 2.52 Å
Cd ×2 at 0.4627 0.5000 0.5541; neighbours 4 S at 2.52–2.53 Å
Cd ×2 at 0.0314 0.5000 0.9241; neighbours 4 S at 2.52 Å
Cd ×2 at 0.2300 0.5000 0.5250; neighbours 4 S at 2.52 Å
Cd ×2 at 0.4285 0.5000 0.1240; neighbours 4 S at 2.52 Å
S ×2 at 0.0900 0.0000 0.9249; neighbours 1 Mn at 2.44 Å, 3 Cd at 2.52 Å
S ×2 at 0.2884 0.0000 0.5237; neighbours 1 Mn at 2.44 Å, 3 Cd at 2.52 Å
S ×2 at 0.4876 0.0000 0.1309; neighbours 4 Cd at 2.52 Å
S ×2 at 0.1847 0.5000 0.7295; neighbours 2 Mn at 2.45 Å, 2 Cd at 2.53 Å
S ×2 at 0.3844 0.5000 0.3305; neighbours 2 Mn at 2.45 Å, 2 Cd at 2.53 Å
S ×2 at 0.1543 0.5000 0.2967; neighbours 4 Cd at 2.51 Å
S ×2 at 0.3533 0.5000 0.8951; neighbours 4 Cd at 2.51 Å
S ×2 at 0.0564 0.0000 0.5039; neighbours 1 Mn at 2.44 Å, 3 Cd at 2.52 Å
S ×2 at 0.2573 0.0000 0.1033; neighbours 1 Mn at 2.44 Å, 3 Cd at 2.52 Å
S ×2 at 0.4549 0.0000 0.6974; neighbours 4 Cd at 2.51 Å
Volume 242.3 Å³ per formula unit, formation energy -8.62 eV per formula unit

### CdMn4S5
Space group R-3m (No. 166), 30 atoms in the conventional cell
Cell: a = 3.704 Å, c = 45.437 Å
Mn ×6 at 0.3333 0.6667 0.0682; neighbours 6 S at 2.60 Å
Mn ×6 at 0.6667 0.3333 0.1339; neighbours 6 S at 2.61 Å
Cd ×3 at 0.6667 0.3333 0.3333; neighbours 6 S at 2.68 Å
S ×6 at 0.0000 0.0000 0.2976; neighbours 3 Mn at 2.60 Å, 3 Cd at 2.68 Å
S ×3 at 0.3333 0.6667 0.1667; neighbours 6 Mn at 2.61 Å
S ×6 at 0.6667 0.3333 0.2323; neighbours 6 Mn at 2.61 Å
Volume 179.9 Å³ per formula unit, formation energy -10.49 eV per formula unit
Same arrangement of atoms: CoMn4S5, K5BrCl4, SmY4Se5, InPb4Te5

### CdMnSe2
Space group P3m1 (No. 156), 4 atoms in the conventional cell
Cell: a = 4.239 Å, c = 6.878 Å
Mn ×1 at 0.0000 0.0000 0.0040; neighbours 4 Se at 2.55 Å
Cd ×1 at 0.3333 0.6667 0.4976; neighbours 4 Se at 2.62 Å
Se ×1 at 0.3333 0.6667 0.1155; neighbours 3 Mn at 2.56 Å, 1 Cd at 2.63 Å
Se ×1 at 0.0000 0.0000 0.6329; neighbours 1 Mn at 2.55 Å, 3 Cd at 2.62 Å
Volume 107.0 Å³ per formula unit, formation energy -3.40 eV per formula unit
Same arrangement of atoms: CuInSe2, AgInS2, AlGaN2, ZnCdS2

### MnCdTe2
Space group P4/mmm (No. 123), 4 atoms in the conventional cell
Cell: a = 4.187 Å, c = 5.939 Å
Mn ×1 at 0.0000 0.0000 0.5000; neighbours 6 Te at 2.96 Å
Cd ×1 at 0.5000 0.5000 0.0000; neighbours 6 Te at 2.96 Å
Te ×1 at 0.5000 0.5000 0.5000; neighbours 4 Mn at 2.96 Å, 2 Cd at 2.97 Å
Te ×1 at 0.0000 0.0000 0.0000; neighbours 4 Cd at 2.96 Å, 2 Mn at 2.97 Å
Volume 104.1 Å³ per formula unit, formation energy -1.86 eV per formula unit
Same arrangement of atoms: AlZrN2, LiDySe2, LiHoS2, SmEuS2

### MnCdTe2
Space group I-42d (No. 122), 16 atoms in the conventional cell
Cell: a = 6.398 Å, c = 12.815 Å
Mn ×4 at 0.0000 0.5000 0.7500; neighbours 4 Te at 2.74 Å
Cd ×4 at 0.5000 0.0000 0.7500; neighbours 4 Te at 2.81 Å
Te ×8 at 0.2500 0.2589 0.8750; neighbours 2 Mn at 2.74 Å, 2 Cd at 2.81 Å
Volume 131.2 Å³ per formula unit, formation energy -2.22 eV per formula unit
Same arrangement of atoms: CuAlSe2, HgSiP2, LiRuN2, BeSnAs2

### Mn3CdTe4
Space group P4/mmm (No. 123), 8 atoms in the conventional cell
Cell: a = 4.154 Å, c = 11.791 Å
Mn ×2 at 0.0000 0.0000 0.2480; neighbours 6 Te at 2.92–2.97 Å
Mn ×1 at 0.5000 0.5000 0.0000; neighbours 6 Te at 2.88–2.94 Å
Cd ×1 at 0.5000 0.5000 0.5000; neighbours 6 Te at 2.94–3.01 Å
Te ×2 at 0.5000 0.5000 0.2445; neighbours 5 Mn at 2.88–2.94 Å, 1 Cd at 3.01 Å
Te ×1 at 0.0000 0.0000 0.0000; neighbours 6 Mn at 2.92 Å
Te ×1 at 0.0000 0.0000 0.5000; neighbours 4 Cd at 2.94 Å, 2 Mn at 2.97 Å
Volume 203.4 Å³ per formula unit, formation energy -4.11 eV per formula unit
Same arrangement of atoms: Pb4Se3S

## Relaxed crystal structure

Cd5Mo2P8O28
Space group C2/c (No. 15), 172 atoms in the conventional cell
Cell: a = 8.819 Å, b = 9.957 Å, c = 24.315 Å, β = 98.03 °
Cd ×8; neighbours 6 O at 2.24–2.55 Å
Cd ×4; neighbours 6 O at 2.14–2.39 Å
Cd ×8; neighbours 6 O at 2.20–2.38 Å
Mo ×8; neighbours 6 O at 2.02–2.19 Å
P ×8; neighbours 4 O at 1.48–1.63 Å
P ×8; neighbours 4 O at 1.51–1.58 Å
P ×8; neighbours 4 O at 1.50–1.61 Å
P ×8; neighbours 4 O at 1.51–1.57 Å
O ×8; neighbours 1 P at 1.53 Å, 1 Mo at 2.14 Å, 1 Cd at 2.27 Å
O ×8; neighbours 2 P at 1.58–1.61 Å
O ×8; neighbours 1 P at 1.52 Å, 1 Mo at 2.02 Å
O ×8; neighbours 1 P at 1.51 Å, 2 Cd at 2.24–2.38 Å
O ×8; neighbours 1 P at 1.48 Å, 1 Cd at 2.14 Å
O ×8; neighbours 1 P at 1.54 Å, 1 Mo at 2.19 Å, 1 Cd at 2.34 Å
O ×8; neighbours 1 P at 1.54 Å, 1 Mo at 2.13 Å, 1 Cd at 2.55 Å
O ×8; neighbours 1 P at 1.51 Å, 2 Cd at 2.24–2.30 Å
O ×8; neighbours 2 P at 1.57–1.63 Å
O ×8; neighbours 1 P at 1.51 Å, 2 Cd at 2.25–2.26 Å
O ×8; neighbours 1 P at 1.50 Å, 1 Mo at 2.09 Å
O ×8; neighbours 1 P at 1.54 Å, 1 Mo at 2.18 Å, 1 Cd at 2.26 Å
O ×8; neighbours 1 P at 1.51 Å, 2 Cd at 2.20–2.23 Å
O ×8; neighbours 1 P at 1.50 Å, 2 Cd at 2.22–2.39 Å
Volume 528.6 Å³ per formula unit, formation energy -96.27 eV per formula unit